Relaxed crystal structures (calculated, ±0.03 eV per atom)

Fe3O4F2
Space group P1 (No. 1), 18 atoms in the conventional cell
Cell: a = 4.555 Å, b = 5.474 Å, c = 7.505 Å, α = 84.84 °, β = 88.72 °, γ = 88.11 °
Fe ×1 at 0.4905 0.8350 0.6688
Fe ×1 at 0.5146 0.4963 0.9865
Fe ×1 at 0.5369 0.1641 0.3450
Fe ×1 at 0.0118 0.3368 0.6702
Fe ×1 at 0.9454 0.6527 0.3248
Fe ×1 at 0.0014 0.0086 0.0047
O ×1 at 0.8110 0.3616 0.4416
O ×1 at 0.7998 0.7118 0.0953
O ×1 at 0.6991 0.2050 0.1054
O ×1 at 0.7002 0.5549 0.7550
O ×1 at 0.6981 0.8625 0.4517
O ×1 at 0.3007 0.1147 0.5732
O ×1 at 0.2960 0.8021 0.8833
O ×1 at 0.1916 0.2984 0.8985
F ×1 at 0.7885 0.0483 0.7720
F ×1 at 0.3002 0.4663 0.2349
F ×1 at 0.2047 0.9577 0.2391
F ×1 at 0.2095 0.6231 0.5500
Volume 93.1 Å³ per formula unit, formation energy -16.01 eV per formula unit

Ni2Fe3WP6O24
Space group R3 (No. 146), 108 atoms in the conventional cell
Cell: a = 8.537 Å, c = 20.316 Å
Fe ×3 at 0.3333 0.6667 0.3099
Fe ×3 at 0.3333 0.6667 0.5220
Fe ×3 at 0.3333 0.6667 0.0233
Ni ×3 at 0.3333 0.6667 0.6635
Ni ×3 at 0.3333 0.6667 0.1656
P ×9 at 0.0013 0.7007 0.2520
P ×9 at 0.3754 0.0377 0.0836
W ×3 at 0.3333 0.6667 0.8098
O ×9 at 0.1316 0.6548 0.9777
O ×9 at 0.8328 0.5142 0.2587
O ×9 at 0.3224 0.4689 0.8557
O ×9 at 0.1691 0.6856 0.2390
O ×9 at 0.4636 0.1429 0.1450
O ×9 at 0.1779 0.0114 0.0768
O ×9 at 0.3489 0.8479 0.0921
O ×9 at 0.3324 0.8644 0.3547
Volume 427.5 Å³ per formula unit, formation energy -78.36 eV per formula unit
Same arrangement of atoms: Cu2TiV3P6O24, Cr2Fe3VP6O24, Co2Fe3SnP6O24, Fe3V2SbP6O24